Relaxed crystal structures (calculated, machine-learned potential, ±0.03 eV per atom)

### Bi4O3F7
Space group Pm (No. 6), 14 atoms in the conventional cell
Cell: a = 3.875 Å, b = 8.272 Å, c = 5.792 Å, β = 90.01 °
Bi ×2; neighbours 3 O at 2.22–2.61 Å, 5 F at 2.22–2.80 Å
Bi ×1; neighbours 7 F at 2.21–2.71 Å, 2 O at 2.56 Å
Bi ×1; neighbours 4 O at 2.15–2.51 Å, 4 F at 2.22–2.59 Å
O ×1; neighbours 4 Bi at 2.22–2.51 Å
O ×2; neighbours 4 Bi at 2.15–2.61 Å
F ×1; neighbours 4 Bi at 2.37–2.71 Å
F ×2; neighbours 3 Bi at 2.21–2.61 Å
F ×1; neighbours 2 Bi at 2.22–2.24 Å
F ×2; neighbours 3 Bi at 2.22–2.59 Å
F ×1; neighbours 3 Bi at 2.23–2.80 Å
Volume 185.6 Å³ per formula unit, formation energy -26.05 eV per formula unit

### BiOF
Space group Pnma (No. 62), 12 atoms in the conventional cell
Cell: a = 8.117 Å, b = 4.018 Å, c = 5.918 Å
Bi ×4; neighbours 3 O at 2.16–2.25 Å, 2 F at 2.27–2.54 Å
O ×4; neighbours 3 Bi at 2.16–2.25 Å
F ×4; neighbours 2 Bi at 2.27–2.54 Å
Volume 48.3 Å³ per formula unit, formation energy -5.20 eV per formula unit